# Crystal structure (calculated, from a machine-learned potential, ±3 kJ/mol per atom)

MgPb2YSbO6
Space group C2/m (No. 12), 22 atoms in the conventional cell
Cell: a = 9.734 Å, b = 6.378 Å, c = 5.910 Å, β = 120.34 °
Y ×2 at 0.0000 0.0000 0.0000; neighbours 6 O at 2.28–2.35 Å
Mg ×2 at 0.0000 0.5000 0.0000; neighbours 4 O at 2.00 Å
Sb ×2 at 0.0000 0.5000 0.5000; neighbours 6 O at 2.01 Å
Pb ×4 at 0.6753 0.5000 0.6419; neighbours 5 O at 2.43–2.82 Å
O ×8 at 0.9889 0.2881 0.2389; neighbours 1 Mg at 2.00 Å, 1 Sb at 2.01 Å, 1 Y at 2.35 Å, 2 Pb at 2.75–2.82 Å
O ×4 at 0.2388 0.5000 0.6795; neighbours 1 Sb at 2.01 Å, 1 Y at 2.28 Å, 1 Pb at 2.43 Å
Volume 158.3 Å³ per formula unit, formation energy −1958 kJ/mol